## NaMgMn4O8 polymorphs (calculated, ±2 kcal/mol)

A) Cm, 157.5 Å³ per formula unit, energy above the lowest 4.1 kcal/mol
   Na: 6 O at 2.23–2.35 Å
   Mg: 4 O at 1.97–2.09 Å
   Mn: 6 O at 1.88–2.45 Å, 0 to 1 Mn at 2.79 Å
   O: 3 Mn at 1.88–2.45 Å, 0 to 1 Mg at 1.97–2.09 Å, 0 to 1 Na at 2.23–2.35 Å

B) C2/m, 152.9 Å³ per formula unit, energy above the lowest 0.0 kcal/mol
   Na: 6 O at 2.19–2.28 Å
   Mg: 6 O at 2.11–2.16 Å
   Mn: 6 O at 1.91–2.20 Å
   O: 3 Mn at 1.91–2.20 Å, 0 to 1 Mg at 2.11–2.16 Å, 0 to 1 Na at 2.19–2.28 Å

* * *

## NaMnO2 polymorphs (±7 meV/atom)

1) C2/m, 42.4 Å³ per formula unit, relative energy 0 meV/atom; a = 5.597 Å, b = 2.863 Å, c = 5.740 Å, β = 112.7 °
   Na: 6 O at 2.34–2.40 Å
   Mn: 6 O at 1.93–2.35 Å
   O: 3 Mn at 1.93–2.35 Å, 3 Na at 2.34–2.40 Å

2) Pmmn, 42.5 Å³ per formula unit, relative energy 2 meV/atom; a = 2.858 Å, b = 4.721 Å, c = 6.306 Å
   Na: 6 O at 2.34–2.38 Å
   Mn: 6 O at 1.92–2.37 Å
   O: 2 to 4 Mn at 1.92–2.37 Å, 2 to 4 Na at 2.34–2.38 Å

3) C2/m, 43.2 Å³ per formula unit, relative energy 66 meV/atom; a = 5.514 Å, b = 2.842 Å, c = 5.562 Å, β = 97.9 °
   Na: 6 O at 2.36–2.41 Å
   Mn: 6 O at 1.93–2.36 Å
   O: 3 Mn at 1.93–2.36 Å, 3 Na at 2.36–2.41 Å

4) Pm, 45.0 Å³ per formula unit, relative energy 108 meV/atom; a = 5.697 Å, b = 2.817 Å, c = 11.240 Å, β = 94.3 °
   Na: 6 O at 2.21–2.56 Å
   Mn: 5 to 6 O at 1.87–2.55 Å, 2 Mn at 2.82 Å
   O: 2 to 3 Mn at 1.87–2.55 Å, 2 to 4 Na at 2.21–2.56 Å

* * *

## NaMg14Mn polymorphs (±2 kcal/mol)

A) P-6m2, 361.8 Å³ per formula unit, energy above the lowest 0.0 kcal/mol
   Na: 12 Mg at 3.19–3.22 Å
   Mg: 10 to 12 Mg at 3.09–3.23 Å, 0 to 2 Mn at 3.08–3.19 Å, 0 to 2 Na at 3.19–3.22 Å
   Mn: 12 Mg at 3.08–3.19 Å
B) Amm2, 362.7 Å³ per formula unit, energy above the lowest 2.1 kcal/mol
   Na: 10 Mg at 3.16–3.20 Å, 2 Mn at 3.21 Å
   Mg: 8 to 12 Mg at 3.12–3.27 Å, 0 to 2 Mn at 3.09–3.23 Å, 0 to 2 Na at 3.16–3.20 Å
   Mn: 10 Mg at 3.09–3.23 Å, 2 Na at 3.21 Å

* * *

## Na2MnO2 polymorphs (±7 meV/atom)

A) C2/c, 69.1 Å³ per formula unit, relative energy 5 meV/atom
   Na: 4 O at 2.28–2.50 Å
   Mn: 4 O at 2.03–2.11 Å
   O: 2 Mn at 2.03–2.11 Å, 4 Na at 2.28–2.50 Å
B) Pbcn, 67.8 Å³ per formula unit, relative energy 4 meV/atom
   Na: 4 O at 2.29–2.56 Å
   Mn: 4 O at 2.03–2.09 Å
   O: 2 Mn at 2.03–2.09 Å, 4 Na at 2.29–2.56 Å
C) P2_1/c, 70.7 Å³ per formula unit, relative energy 22 meV/atom
   Na: 3 to 5 O at 2.23–2.80 Å
   Mn: 4 O at 1.98–2.19 Å
   O: 1 to 3 Mn at 1.98–2.19 Å, 3 to 5 Na at 2.23–2.80 Å
D) C2/c, 66.6 Å³ per formula unit, relative energy 0 meV/atom
   Na: 4 to 6 O at 2.21–2.99 Å
   Mn: 4 O at 2.04–2.09 Å
   O: 2 Mn at 2.04–2.09 Å, 5 Na at 2.21–2.99 Å